# Relaxed crystal structures (computed, ±0.05 eV/atom)

Pd2PbBi
Space group Cm (No. 8), 16 atoms in the conventional cell
Cell: a = 7.129 Å, b = 8.576 Å, c = 5.544 Å, β = 108.17 °
Bi ×4 at 0.2802 0.7765 0.5775
Pd ×2 at 0.9607 0.0000 0.4657
Pd ×2 at 0.5522 0.0000 0.4757
Pd ×4 at 0.4132 0.2435 0.1262
Pb ×2 at 0.1268 0.0000 0.0101
Pb ×2 at 0.6420 0.0000 0.0051
Volume 80.5 Å³ per formula unit, formation energy −0.319 eV/atom

Th4P6O23
Space group P2_1/m (No. 11), 66 atoms in the conventional cell
Cell: a = 10.406 Å, b = 7.054 Å, c = 12.831 Å, β = 90.18 °
Th ×2 at 0.5224 0.7500 0.6839
Th ×2 at 0.0105 0.7500 0.4141
Th ×2 at 0.4792 0.7500 0.1838
Th ×2 at 0.9903 0.7500 0.9134
P ×4 at 0.2245 0.0390 0.7596
P ×2 at 0.1251 0.7500 0.1361
P ×2 at 0.6260 0.7500 0.9178
P ×2 at 0.8756 0.7500 0.6351
P ×2 at 0.3747 0.7500 0.4159
O ×4 at 0.3631 0.9695 0.7472
O ×4 at 0.8457 0.9449 0.3421
O ×4 at 0.1537 0.9434 0.8456
O ×4 at 0.5841 0.9198 0.8486
O ×4 at 0.4192 0.9180 0.3466
O ×4 at 0.0781 0.9189 0.0699
O ×4 at 0.9248 0.9187 0.5697
O ×2 at 0.7428 0.7500 0.1974
O ×2 at 0.0639 0.7500 0.2429
O ×2 at 0.5496 0.7500 0.0196
O ×2 at 0.7304 0.7500 0.6397
O ×2 at 0.2317 0.7500 0.4329
O ×2 at 0.2704 0.7500 0.1462
O ×2 at 0.9314 0.7500 0.7439
O ×2 at 0.4464 0.7500 0.5195
O ×2 at 0.7681 0.7500 0.9392
Volume 470.9 Å³ per formula unit, formation energy −3.237 eV/atom

Te2I
Space group Pnma (No. 62), 24 atoms in the conventional cell
Cell: a = 15.184 Å, b = 4.091 Å, c = 13.618 Å
Te ×4 at 0.9258 0.7500 0.7313
Te ×4 at 0.9118 0.2500 0.5833
Te ×4 at 0.7223 0.2500 0.5519
Te ×4 at 0.6821 0.7500 0.6909
I ×4 at 0.9472 0.2500 0.8968
I ×4 at 0.6544 0.2500 0.8637
Volume 105.8 Å³ per formula unit, formation energy −0.044 eV/atom

La10US16
Space group P-4 (No. 81), 27 atoms in the conventional cell
Cell: a = 8.672 Å, c = 8.631 Å
La ×4 at 0.1343 0.2561 0.8806
La ×4 at 0.7429 0.3764 0.6419
La ×2 at 0.0000 0.5000 0.2557
U ×1 at 0.0000 0.0000 0.5000
S ×4 at 0.4195 0.3174 0.6836
S ×4 at 0.8327 0.4204 0.9589
S ×4 at 0.0670 0.3206 0.5536
S ×4 at 0.9265 0.8282 0.2038
Volume 649.1 Å³ per formula unit, formation energy −2.413 eV/atom